## Crystal structure (computed, ±0.7 kcal/mol per atom)

### Rb4SnS4O4
Space group P-1 (No. 2), 26 atoms in the conventional cell
Cell: a = 8.075 Å, b = 8.598 Å, c = 11.550 Å, α = 70.65 °, β = 72.27 °, γ = 67.65 °
Rb ×2 at 0.2820 0.3199 0.3612
Rb ×2 at 0.8944 0.7856 0.1769
Rb ×2 at 0.5696 0.2425 0.0408
Rb ×2 at 0.8257 0.1630 0.3381
Sn ×2 at 0.3392 0.8060 0.2989
S ×2 at 0.5087 0.8955 0.3932
S ×2 at 0.0785 0.7313 0.4210
S ×2 at 0.2378 0.0774 0.1199
S ×2 at 0.5896 0.5679 0.2258
O ×2 at 0.5178 0.4756 0.1589
O ×2 at 0.5914 0.0339 0.2793
O ×2 at 0.1688 0.2207 0.1879
O ×2 at 0.0791 0.0467 0.0946
Volume 342.5 Å³ per formula unit, formation energy −371 kcal/mol